## Ti oxides (calculated, ±0.7 kcal/mol per atom of the compound)

compound  O per Ti  formation energy per Ti (kcal/mol)  formation energy per O (kcal/mol)
Ti6O      0.17      -24                                 -143
Ti3O      0.33      -47                                 -140
Ti2O      0.50      -68                                 -136
TiO       1.00      -128                                -128
Ti2O3     1.50      -182                                -121
Ti5O8     1.60      -189                                -118
Ti4O7     1.75      -204                                -116
Ti5O9     1.80      -208                                -116

2 Ti6O + O2 -> 4 Ti3O: -273 ± 7 kcal/mol, or -137 per O
4 Ti3O + O2 → 6 Ti2O: -258 ± 8 kcal/mol, or -129 per O
2 Ti2O + O2 -> 4 TiO: -240 ± 4 kcal/mol, or -120 per O
4 TiO + O2 -> 2 Ti2O3: -214 ± 5 kcal/mol, or -107 per O
10 Ti2O3 + O2 -> 4 Ti5O8: -151 ± 18 kcal/mol, or -75 per O
8 Ti5O8 + 3 O2 -> 10 Ti4O7: -577 ± 18 kcal/mol, or -96 per O

* * *

## Crystal structures of Ti3O5 (±1.2 kcal/mol)

1) P1, 93.9 Å³ per formula unit, energy above the lowest 36.8 kcal/mol; a = 10.203 Å, b = 10.532 Å, c = 11.390 Å, α = 91.3 °, β = 92.2 °, γ = 93.0 °
   Ti: 4 to 7 O at 1.74–2.79 Å, 0 to 4 Ti at 2.53–2.89 Å
   O: 2 to 5 Ti at 1.74–2.79 Å
2) C2/m, 91.6 Å³ per formula unit, energy above the lowest 2.6 kcal/mol; a = 9.716 Å, b = 3.782 Å, c = 9.973 Å, β = 91.0 °
   Ti: 6 O at 1.84–2.22 Å, 0 to 1 Ti at 2.70 Å
   O: 3 to 4 Ti at 1.84–2.22 Å
3) P1, 89.1 Å³ per formula unit, energy above the lowest 32.3 kcal/mol; a = 10.286 Å, b = 10.497 Å, c = 10.754 Å, α = 93.0 °, β = 90.8 °, γ = 91.9 °
   Ti: 5 to 7 O at 1.73–2.77 Å, 0 to 3 Ti at 2.51–2.89 Å
   O: 3 to 5 Ti at 1.73–2.77 Å
4) Cmc2_1, 92.7 Å³ per formula unit, energy above the lowest 2.8 kcal/mol; a = 3.776 Å, b = 9.872 Å, c = 9.942 Å
   Ti: 6 O at 1.82–2.22 Å, 0 to 1 Ti at 2.88 Å
   O: 3 to 4 Ti at 1.82–2.22 Å
5) C2/m, 85.9 Å³ per formula unit, energy above the lowest 0.0 kcal/mol; a = 9.663 Å, b = 3.794 Å, c = 9.377 Å, β = 91.3 °
   Ti: 6 O at 1.84–2.17 Å, 1 to 2 Ti at 2.60–2.78 Å
   O: 3 to 4 Ti at 1.84–2.17 Å
6) P1, 91.6 Å³ per formula unit, energy above the lowest 36.5 kcal/mol; a = 10.295 Å, b = 10.658 Å, c = 10.963 Å, α = 95.1 °, β = 92.3 °, γ = 95.6 °
   Ti: 5 to 7 O at 1.71–2.81 Å, 0 to 4 Ti at 2.42–2.90 Å
   O: 2 to 5 Ti at 1.71–2.81 Å
7) Cc, 84.3 Å³ per formula unit, energy above the lowest 0.3 kcal/mol; a = 10.070 Å, b = 5.032 Å, c = 7.190 Å, β = 112.2 °
   Ti: 6 O at 1.87–2.16 Å, 1 to 2 Ti at 2.80–2.89 Å
   O: 3 to 4 Ti at 1.87–2.16 Å
8) P1, 91.2 Å³ per formula unit, energy above the lowest 31.4 kcal/mol; a = 10.533 Å, b = 10.657 Å, c = 10.680 Å, α = 89.2 °, β = 82.3 °, γ = 86.0 °
   Ti: 5 to 7 O at 1.75–2.76 Å, 0 to 3 Ti at 2.40–2.90 Å
   O: 2 to 5 Ti at 1.75–2.76 Å